# Relaxed crystal structures (calculated, machine-learned potential, ±5 kJ/mol per atom)

Li3CrVH2P2O10
Space group P1 (No. 1), 19 atoms in the conventional cell
Cell: a = 5.088 Å, b = 5.460 Å, c = 7.350 Å, α = 110.68 °, β = 106.33 °, γ = 95.60 °
Li ×1 at 0.0539 0.4288 0.8377; neighbours 5 O at 1.92–2.16 Å
Li ×1 at 0.0624 0.6954 0.3115; neighbours 4 O at 1.92–2.04 Å
Li ×1 at 0.6565 0.3083 0.1497; neighbours 6 O at 1.92–2.48 Å
V ×1 at 0.4997 0.4996 0.5010; neighbours 6 O at 2.09–2.19 Å
Cr ×1 at 0.9897 0.9882 0.9891; neighbours 6 O at 1.95–2.04 Å
P ×1 at 0.5550 0.8618 0.2168; neighbours 4 O at 1.52–1.55 Å
P ×1 at 0.4197 0.1224 0.7520; neighbours 4 O at 1.51–1.56 Å
H ×1 at 0.0166 0.2582 0.3505; neighbours 1 O at 0.97 Å
H ×1 at 0.0263 0.7105 0.6649; neighbours 1 O at 0.97 Å
O ×1 at 0.8943 0.6753 0.7307; neighbours 1 H at 0.97 Å, 1 Li at 1.92 Å, 1 Cr at 1.95 Å, 1 V at 2.09 Å
O ×1 at 0.6470 0.1555 0.3665; neighbours 1 P at 1.52 Å, 1 Li at 2.05 Å, 1 V at 2.11 Å
O ×1 at 0.3222 0.3202 0.6608; neighbours 1 P at 1.51 Å, 1 V at 2.10 Å, 1 Li at 2.13 Å
O ×1 at 0.6782 0.8276 0.0442; neighbours 1 P at 1.53 Å, 1 Cr at 1.95 Å, 1 Li at 2.48 Å
O ×1 at 0.2295 0.7799 0.1239; neighbours 1 P at 1.55 Å, 2 Li at 1.97–2.16 Å, 1 Cr at 2.04 Å
O ×1 at 0.7419 0.1933 0.8618; neighbours 1 P at 1.55 Å, 1 Cr at 2.02 Å, 2 Li at 2.03–2.17 Å
O ×1 at 0.2941 0.1637 0.9291; neighbours 1 P at 1.56 Å, 2 Li at 1.94–2.15 Å, 1 Cr at 1.98 Å
O ×1 at 0.6631 0.6708 0.3176; neighbours 1 P at 1.54 Å, 2 Li at 1.92–2.04 Å, 1 V at 2.18 Å
O ×1 at 0.3159 0.8337 0.5914; neighbours 1 P at 1.53 Å, 1 Li at 1.92 Å, 1 V at 2.11 Å
O ×1 at 0.0881 0.3155 0.2589; neighbours 1 H at 0.97 Å, 2 Li at 2.00–2.11 Å, 1 Cr at 2.03 Å, 1 V at 2.19 Å
Volume 178.9 Å³ per formula unit, formation energy -4287 kJ/mol

LiCrVH2P2O10
Space group P1 (No. 1), 68 atoms in the conventional cell
Cell: a = 5.179 Å, b = 7.242 Å, c = 18.943 Å, α = 86.38 °, β = 89.77 °, γ = 73.64 °
Li: neighbours 4 O at 1.89–1.98 Å
V: neighbours 6 O at 1.83–2.01 Å
Cr: neighbours 6 O at 1.92–2.00 Å
P: neighbours 4 O at 1.51–1.56 Å
H: neighbours 1 O at 0.97 Å
O: neighbours 0 to 1 P at 1.51–1.56 Å, 0 to 1 Cr at 1.92–2.00 Å, 0 to 1 Li at 1.89–1.98 Å, 0 to 1 V at 1.83–2.01 Å, 0 to 1 H at 0.97 Å
Volume 170.1 Å³ per formula unit, formation energy -3766 kJ/mol

Li2CrVH2P2O10
Space group P-1 (No. 2), 18 atoms in the conventional cell
Cell: a = 5.076 Å, b = 5.307 Å, c = 7.248 Å, α = 106.68 °, β = 109.54 °, γ = 97.57 °
Li ×2 at 0.7476 0.3932 0.8245; neighbours 5 O at 1.95–2.12 Å
V ×1 at 0.0000 0.0000 0.5000; neighbours 6 O at 1.98–2.04 Å
Cr ×1 at 0.0000 0.0000 0.0000; neighbours 6 O at 1.95–2.00 Å
P ×2 at 0.6756 0.3606 0.2283; neighbours 4 O at 1.53–1.54 Å
H ×2 at 0.3608 0.0664 0.3428; neighbours 1 O at 0.98 Å
O ×2 at 0.8376 0.0459 0.7260; neighbours 1 H at 0.98 Å, 1 Li at 1.95 Å, 1 Cr at 1.98 Å, 1 V at 2.04 Å
O ×2 at 0.7331 0.2129 0.3843; neighbours 1 P at 1.53 Å, 1 V at 2.00 Å
O ×2 at 0.3101 0.3400 0.6639; neighbours 1 P at 1.54 Å, 1 V at 1.98 Å, 1 Li at 2.07 Å
O ×2 at 0.3656 0.2439 0.0637; neighbours 1 P at 1.53 Å, 1 Cr at 1.95 Å, 1 Li at 2.10 Å
O ×2 at 0.8886 0.3396 0.1177; neighbours 1 P at 1.54 Å, 1 Cr at 2.00 Å, 2 Li at 2.01–2.12 Å
Volume 170.6 Å³ per formula unit, formation energy -4147 kJ/mol

LiCrVH2P2O10
Space group P1 (No. 1), 51 atoms in the conventional cell
Cell: a = 6.828 Å, b = 7.271 Å, c = 10.730 Å, α = 81.11 °, β = 72.10 °, γ = 89.61 °
Li ×1 at 0.7491 0.6923 0.1596; neighbours 5 O at 1.92–2.29 Å
Li ×1 at 0.9230 0.6441 0.5038; neighbours 5 O at 1.93–2.26 Å
Li ×1 at 0.2538 0.3133 0.8387; neighbours 5 O at 1.93–2.23 Å
V ×1 at 0.8349 0.6708 0.8314; neighbours 6 O at 1.83–1.97 Å
V ×1 at 0.1742 0.3363 0.1677; neighbours 6 O at 1.83–2.02 Å
V ×1 at 0.5036 0.9984 0.4992; neighbours 6 O at 1.88–1.95 Å
Cr ×1 at 0.3368 0.6690 0.3317; neighbours 6 O at 1.93–1.99 Å
Cr ×1 at 0.6716 0.3286 0.6623; neighbours 6 O at 1.92–2.02 Å
Cr ×1 at 0.0028 0.0032 0.9997; neighbours 6 O at 1.94–2.01 Å
P ×1 at 0.9496 0.9296 0.3039; neighbours 4 O at 1.52–1.55 Å
P ×1 at 0.3877 0.7470 0.0275; neighbours 4 O at 1.51–1.55 Å
P ×1 at 0.7237 0.4046 0.3588; neighbours 4 O at 1.52–1.55 Å
P ×1 at 0.2827 0.5919 0.6372; neighbours 4 O at 1.52–1.54 Å
P ×1 at 0.6158 0.2576 0.9663; neighbours 4 O at 1.50–1.56 Å
P ×1 at 0.0592 0.0772 0.6947; neighbours 4 O at 1.50–1.56 Å
H ×1 at 0.9610 0.3313 0.0188; neighbours 1 O at 0.97 Å
H ×1 at 0.4632 0.0031 0.2792; neighbours 1 O at 0.97 Å
H ×1 at 0.6310 0.6619 0.6827; neighbours 1 O at 0.98 Å
H ×1 at 0.2250 0.3256 0.3830; neighbours 1 O at 0.97 Å
H ×1 at 0.5432 0.9987 0.7203; neighbours 1 O at 0.97 Å
H ×1 at 0.0442 0.6720 0.9796; neighbours 1 O at 0.98 Å
O ×1 at 0.8618 0.9253 0.1896; neighbours 1 P at 1.53 Å, 1 Cr at 1.96 Å, 1 Li at 1.98 Å
O ×1 at 0.7733 0.9037 0.4372; neighbours 1 P at 1.55 Å, 1 V at 1.92 Å, 1 Li at 2.26 Å
O ×1 at 0.8988 0.4281 0.2250; neighbours 1 P at 1.55 Å, 1 V at 1.94 Å, 1 Li at 2.29 Å
O ×1 at 0.9319 0.8902 0.7200; neighbours 1 P at 1.56 Å, 1 V at 1.83 Å
O ×1 at 0.4799 0.7312 0.1417; neighbours 1 P at 1.53 Å, 1 Li at 1.92 Å, 1 Cr at 1.95 Å
O ×1 at 0.2628 0.9180 0.0203; neighbours 1 P at 1.51 Å, 1 Cr at 1.94 Å
O ×1 at 0.8113 0.4091 0.4732; neighbours 1 P at 1.53 Å, 1 Cr at 1.95 Å, 1 Li at 1.99 Å
O ×1 at 0.4288 0.9109 0.3590; neighbours 1 H at 0.97 Å, 1 V at 1.92 Å, 1 Cr at 1.96 Å
O ×1 at 0.5959 0.5740 0.3448; neighbours 1 P at 1.52 Å, 1 Cr at 1.93 Å, 1 Li at 2.00 Å
O ×1 at 0.2485 0.5713 0.0455; neighbours 1 P at 1.55 Å, 1 V at 1.95 Å
O ×1 at 0.9290 0.7493 0.9721; neighbours 1 H at 0.98 Å, 1 V at 1.97 Å, 1 Li at 1.99 Å, 1 Cr at 2.01 Å
O ×1 at 0.7451 0.5840 0.6915; neighbours 1 H at 0.98 Å, 1 V at 1.97 Å, 1 Li at 1.99 Å, 1 Cr at 2.02 Å
O ×1 at 0.9273 0.2409 0.6825; neighbours 1 P at 1.50 Å, 1 Cr at 1.92 Å
O ×1 at 0.4308 0.2503 0.0955; neighbours 1 P at 1.56 Å, 1 V at 1.83 Å
O ×1 at 0.5964 0.2238 0.3783; neighbours 1 P at 1.53 Å, 1 V at 1.90 Å
O ×1 at 0.4221 0.7653 0.6220; neighbours 1 P at 1.54 Å, 1 V at 1.95 Å
O ×1 at 0.5647 0.7558 0.8957; neighbours 1 P at 1.54 Å, 1 V at 1.90 Å
O ×1 at 0.0771 0.7599 0.3182; neighbours 1 P at 1.52 Å, 1 Cr at 1.93 Å, 1 Li at 2.00 Å
O ×1 at 0.2441 0.4225 0.3066; neighbours 1 H at 0.97 Å, 1 V at 1.89 Å, 1 Cr at 1.99 Å
O ×1 at 0.0760 0.2541 0.0247; neighbours 1 H at 0.97 Å, 1 Cr at 1.97 Å, 1 Li at 1.97 Å, 1 V at 2.02 Å
O ×1 at 0.7499 0.4364 0.9495; neighbours 1 P at 1.55 Å, 1 V at 1.93 Å
O ×1 at 0.4075 0.4191 0.6475; neighbours 1 P at 1.52 Å, 1 Cr at 1.96 Å, 1 Li at 2.03 Å
O ×1 at 0.5838 0.0852 0.6375; neighbours 1 H at 0.97 Å, 1 V at 1.92 Å, 1 Cr at 1.95 Å
O ×1 at 0.1936 0.6068 0.5223; neighbours 1 P at 1.52 Å, 1 Li at 1.93 Å, 1 Cr at 1.96 Å
O ×1 at 0.7405 0.0889 0.9805; neighbours 1 P at 1.50 Å, 1 Cr at 1.95 Å
O ×1 at 0.5257 0.2665 0.8523; neighbours 1 P at 1.52 Å, 1 Li at 1.93 Å, 1 Cr at 1.96 Å
O ×1 at 0.0754 0.1104 0.2870; neighbours 1 P at 1.53 Å, 1 V at 1.90 Å
O ×1 at 0.1077 0.5685 0.7701; neighbours 1 P at 1.54 Å, 1 V at 1.96 Å, 1 Li at 2.23 Å
O ×1 at 0.2354 0.0826 0.5637; neighbours 1 P at 1.54 Å, 1 V at 1.88 Å
O ×1 at 0.1465 0.0795 0.8093; neighbours 1 P at 1.52 Å, 1 Li at 1.96 Å, 1 Cr at 1.97 Å
Volume 166.8 Å³ per formula unit, formation energy -3768 kJ/mol

Li3CrVH2P2O10
Space group P1 (No. 1), 19 atoms in the conventional cell
Cell: a = 5.115 Å, b = 6.998 Å, c = 7.185 Å, α = 110.49 °, β = 105.67 °, γ = 95.91 °
Li ×1 at 0.5352 0.1905 0.9230; neighbours 4 O at 1.79–2.03 Å
Li ×1 at 0.1840 0.0116 0.4446; neighbours 3 O at 1.84–2.01 Å
Li ×1 at 0.5739 0.8714 0.0943; neighbours 4 O at 1.82–2.04 Å
V ×1 at 0.4867 0.4793 0.4834; neighbours 2 H at 1.75–2.04 Å, 4 O at 1.88–2.08 Å
Cr ×1 at 0.0688 0.9246 0.8668; neighbours 5 O at 1.67–1.97 Å
P ×1 at 0.9195 0.5971 0.2329; neighbours 1 H at 1.41 Å, 3 O at 1.49–1.53 Å
P ×1 at 0.1062 0.4516 0.7851; neighbours 2 O at 1.53–1.60 Å, 1 H at 1.60 Å
H ×1 at 0.7850 0.5451 0.3618; neighbours 1 P at 1.41 Å, 1 V at 2.04 Å
H ×1 at 0.2970 0.4327 0.6387; neighbours 1 P at 1.60 Å, 1 V at 1.75 Å
O ×1 at 0.6951 0.7876 0.6738; neighbours 1 O at 1.48 Å, 1 Cr at 1.94 Å, 1 V at 2.08 Å
O ×1 at 0.2261 0.6077 0.3383; neighbours 1 P at 1.53 Å, 1 V at 1.95 Å
O ×1 at 0.1921 0.0180 0.7150; neighbours 1 Cr at 1.67 Å, 2 Li at 1.91 Å
O ×1 at 0.3778 0.1084 0.1217; neighbours 1 O at 1.47 Å, 1 Cr at 1.97 Å, 2 Li at 2.00–2.03 Å
O ×1 at 0.7891 0.4288 0.0177; neighbours 1 P at 1.49 Å, 1 Li at 1.79 Å
O ×1 at 0.2059 0.7006 0.9019; neighbours 1 P at 1.60 Å, 1 Cr at 1.85 Å, 1 Li at 1.96 Å
O ×1 at 0.7188 0.9421 0.8831; neighbours 1 O at 1.48 Å, 1 Cr at 1.84 Å, 2 Li at 2.03 Å
O ×1 at 0.8767 0.8114 0.2475; neighbours 1 P at 1.51 Å, 2 Li at 1.82–1.84 Å
O ×1 at 0.8212 0.3979 0.6165; neighbours 1 P at 1.53 Å, 1 V at 1.97 Å
O ×1 at 0.3031 0.2005 0.3125; neighbours 1 O at 1.47 Å, 1 V at 1.88 Å, 1 Li at 2.01 Å
Volume 226.3 Å³ per formula unit, formation energy -2854 kJ/mol

LiCrVH2P2O10
Space group P1 (No. 1), 17 atoms in the conventional cell
Cell: a = 5.161 Å, b = 5.205 Å, c = 7.207 Å, α = 106.16 °, β = 109.22 °, γ = 98.50 °
Li ×1 at 0.1900 0.5689 0.1314; neighbours 4 O at 1.89–1.98 Å
V ×1 at 0.0028 0.0038 0.5073; neighbours 6 O at 1.85–2.01 Å
Cr ×1 at 0.9999 0.9894 0.9988; neighbours 6 O at 1.92–1.99 Å
P ×1 at 0.6760 0.3441 0.2331; neighbours 4 O at 1.52–1.54 Å
P ×1 at 0.3337 0.6538 0.7712; neighbours 4 O at 1.51–1.55 Å
H ×1 at 0.3456 0.0315 0.3394; neighbours 1 O at 0.98 Å
H ×1 at 0.6710 0.0396 0.6826; neighbours 1 O at 0.97 Å
O ×1 at 0.8734 0.0501 0.7286; neighbours 1 H at 0.97 Å, 1 V at 1.89 Å, 1 Cr at 1.97 Å
O ×1 at 0.7075 0.1690 0.3761; neighbours 1 P at 1.54 Å, 1 V at 1.96 Å
O ×1 at 0.2626 0.3470 0.6277; neighbours 1 P at 1.55 Å, 1 V at 1.85 Å
O ×1 at 0.3656 0.2584 0.0808; neighbours 1 P at 1.53 Å, 1 Li at 1.97 Å, 1 Cr at 1.97 Å
O ×1 at 0.8808 0.3130 0.1225; neighbours 1 P at 1.52 Å, 1 Li at 1.89 Å, 1 Cr at 1.96 Å
O ×1 at 0.1346 0.6735 0.8878; neighbours 1 P at 1.52 Å, 1 Li at 1.93 Å, 1 Cr at 1.95 Å
O ×1 at 0.6390 0.7393 0.9241; neighbours 1 P at 1.51 Å, 1 Cr at 1.92 Å
O ×1 at 0.7360 0.6530 0.3611; neighbours 1 P at 1.54 Å, 1 V at 1.89 Å
O ×1 at 0.2902 0.8338 0.6317; neighbours 1 P at 1.54 Å, 1 V at 1.93 Å
O ×1 at 0.1430 0.9333 0.2732; neighbours 1 H at 0.98 Å, 1 Li at 1.98 Å, 1 Cr at 1.99 Å, 1 V at 2.01 Å
Volume 169.4 Å³ per formula unit, formation energy -3767 kJ/mol

Li2CrVH2P2O10
Space group P-1 (No. 2), 54 atoms in the conventional cell
Cell: a = 5.079 Å, b = 7.237 Å, c = 14.819 Å, α = 93.90 °, β = 92.22 °, γ = 109.34 °
Li ×2 at 0.6159 0.6916 0.8689; neighbours 5 O at 1.97–2.13 Å
Li ×2 at 0.0529 0.9723 0.7971; neighbours 5 O at 1.95–2.11 Å
Li ×2 at 0.2833 0.3602 0.5353; neighbours 5 O at 1.95–2.12 Å
V ×1 at 0.0000 0.0000 0.0000; neighbours 6 O at 1.96–2.02 Å
V ×2 at 0.6684 0.1679 0.6664; neighbours 6 O at 1.97–2.03 Å
Cr ×1 at 0.0000 0.5000 0.0000; neighbours 6 O at 1.98 Å
Cr ×2 at 0.6669 0.6671 0.6669; neighbours 6 O at 1.95–2.00 Å
P ×2 at 0.5587 0.1110 0.8792; neighbours 4 O at 1.52–1.55 Å
P ×2 at 0.1124 0.5590 0.7878; neighbours 4 O at 1.53–1.55 Å
P ×2 at 0.2219 0.7752 0.5467; neighbours 4 O at 1.53–1.54 Å
H ×2 at 0.3380 0.3281 0.9776; neighbours 1 O at 0.98 Å
H ×2 at 0.0054 0.9873 0.6446; neighbours 1 O at 0.98 Å
H ×2 at 0.3293 0.3469 0.6886; neighbours 1 O at 0.98 Å
O ×2 at 0.8237 0.7047 0.9855; neighbours 1 H at 0.98 Å, 1 Li at 1.97 Å, 1 Cr at 1.99 Å, 1 V at 2.02 Å
O ×2 at 0.2881 0.9860 0.9176; neighbours 1 P at 1.53 Å, 1 V at 1.96 Å, 1 Li at 2.09 Å
O ×2 at 0.6670 0.3156 0.9291; neighbours 1 P at 1.52 Å, 1 Cr at 1.98 Å
O ×2 at 0.1989 0.5539 0.8876; neighbours 1 P at 1.53 Å, 1 Cr at 1.98 Å, 1 Li at 2.06 Å
O ×2 at 0.7755 0.0039 0.8862; neighbours 1 P at 1.55 Å, 1 V at 2.01 Å, 2 Li at 2.02–2.13 Å
O ×2 at 0.8922 0.6629 0.7801; neighbours 1 P at 1.55 Å, 1 Cr at 2.00 Å, 2 Li at 2.01–2.11 Å
O ×2 at 0.3828 0.6839 0.7485; neighbours 1 P at 1.53 Å, 1 Cr at 1.95 Å, 1 Li at 2.09 Å
O ×2 at 0.8448 0.9564 0.6820; neighbours 1 H at 0.98 Å, 1 Li at 1.95 Å, 1 Cr at 1.98 Å, 1 V at 2.03 Å
O ×2 at 0.4725 0.1194 0.7795; neighbours 1 P at 1.53 Å, 1 V at 1.97 Å, 1 Li at 2.08 Å
O ×2 at 0.0059 0.3535 0.7382; neighbours 1 P at 1.53 Å, 1 V at 2.00 Å
O ×2 at 0.3290 0.9808 0.5958; neighbours 1 P at 1.53 Å, 1 V at 2.00 Å
O ×2 at 0.4898 0.3782 0.6512; neighbours 1 H at 0.98 Å, 1 Li at 1.95 Å, 1 Cr at 1.98 Å, 1 V at 2.03 Å
O ×2 at 0.9515 0.6499 0.5856; neighbours 1 P at 1.53 Å, 1 Cr at 1.95 Å, 1 Li at 2.10 Å
O ×2 at 0.4418 0.6711 0.5536; neighbours 1 P at 1.54 Å, 1 Cr at 2.00 Å, 2 Li at 2.01–2.12 Å
O ×2 at 0.8642 0.2173 0.5532; neighbours 1 P at 1.54 Å, 1 V at 1.98 Å, 1 Li at 2.07 Å
Volume 170.5 Å³ per formula unit, formation energy -4145 kJ/mol

Li2CrVH2P2O10
Space group P-1 (No. 2), 18 atoms in the conventional cell
Cell: a = 5.086 Å, b = 5.288 Å, c = 7.210 Å, α = 106.44 °, β = 108.98 °, γ = 97.56 °
Li ×2 at 0.7436 0.3926 0.8231; neighbours 5 O at 1.97–2.12 Å
V ×1 at 0.0000 0.0000 0.0000; neighbours 6 O at 1.98–2.01 Å
Cr ×1 at 0.0000 0.0000 0.5000; neighbours 6 O at 1.97–1.99 Å
P ×2 at 0.6791 0.3649 0.2327; neighbours 4 O at 1.53–1.55 Å
H ×2 at 0.3587 0.0668 0.3486; neighbours 1 O at 0.98 Å
O ×2 at 0.8388 0.0438 0.7205; neighbours 1 H at 0.98 Å, 1 Li at 1.97 Å, 1 Cr at 1.99 Å, 1 V at 2.01 Å
O ×2 at 0.7373 0.2141 0.3879; neighbours 1 P at 1.53 Å, 1 Cr at 1.98 Å
O ×2 at 0.3087 0.3356 0.6624; neighbours 1 P at 1.53 Å, 1 Cr at 1.97 Å, 1 Li at 2.07 Å
O ×2 at 0.3719 0.2488 0.0700; neighbours 1 P at 1.53 Å, 1 V at 1.98 Å, 1 Li at 2.07 Å
O ×2 at 0.8896 0.3419 0.1180; neighbours 1 P at 1.55 Å, 1 V at 2.00 Å, 2 Li at 2.02–2.12 Å
Volume 170.4 Å³ per formula unit, formation energy -4142 kJ/mol